Crystal structures (computed, from a machine-learned potential, ±0.03 eV per atom)

K5Fe2Te5
Space group Pa-3 (No. 205), 144 atoms in the conventional cell
Cell: a = 17.057 Å
K ×4; neighbours 6 Te at 3.45 Å, 6 Fe at 4.05 Å, 6 K at 4.14 Å
K ×8; neighbours 7 Te at 3.59–4.13 Å, 6 K at 4.09–4.46 Å
K ×24; neighbours 5 Te at 3.43–3.71 Å, 2 Fe at 3.63–3.89 Å, 5 K at 4.03–4.15 Å
K ×24; neighbours 7 Te at 3.37–3.95 Å, 1 Fe at 3.52 Å, 6 K at 4.09–4.54 Å
Fe ×24; neighbours 4 Te at 2.56–2.65 Å, 2 Fe at 2.86 Å, 4 K at 3.52–4.05 Å
Te ×8; neighbours 3 Fe at 2.65 Å, 6 K at 3.64–3.95 Å
Te ×24; neighbours 2 Fe at 2.62–2.64 Å, 6 K at 3.45–4.13 Å
Te ×24; neighbours 1 Fe at 2.56 Å, 6 K at 3.37–3.71 Å
Te ×4; neighbours 8 K at 3.43–3.77 Å
Volume 413.6 Å³ per formula unit, formation energy -10.13 eV per formula unit

---

Cu6MoC20N5S4Cl9
Space group P1 (No. 1), 90 atoms in the conventional cell
Cell: a = 10.507 Å, b = 10.814 Å, c = 17.130 Å, α = 97.94 °, β = 91.70 °, γ = 118.12 °
Cu: neighbours 0 to 3 C at 1.88–1.98 Å, 1 to 3 Cl at 2.13–2.80 Å, 0 to 3 S at 2.19–2.45 Å, 0 to 1 Mo at 2.59 Å
Mo: neighbours 3 to 4 S at 2.16–2.63 Å, 1 C at 2.24–2.37 Å, 1 Cl at 2.27–2.43 Å, 1 Cu at 2.59 Å
C: neighbours 1 to 3 C at 1.36–1.74 Å, 0 to 1 S at 1.62–1.78 Å, 0 to 1 Cl at 1.67–1.69 Å, 0 to 1 N at 1.16–1.55 Å, 0 to 1 Cu at 1.88–1.98 Å, 0 to 1 Mo at 2.24–2.37 Å
S: neighbours 0 to 1 Mo at 2.16–2.63 Å, 1 to 3 Cu at 2.19–2.45 Å, 0 to 1 C at 1.62–1.78 Å
N: neighbours 1 to 3 C at 1.16–1.55 Å
Cl: neighbours 0 to 1 C at 1.67–1.69 Å, 0 to 2 Cu at 2.13–2.80 Å, 0 to 1 Mo at 2.27–2.43 Å
Volume 845.1 Å³ per formula unit, formation energy 32.43 eV per formula unit